Polymorphs of Pr12Si5Se28 (computed, machine-learned potential, ±30 kJ/mol)

a) P3, 1141.7 Å³ per formula unit, energy above the lowest 70.3 kJ/mol; a = 10.500 Å, c = 23.915 Å
   Pr: 8 Se at 2.86–3.72 Å
   Si: 4 to 6 Se at 2.20–2.64 Å
   Se: 3 to 4 Pr at 2.86–3.72 Å, 0 to 1 Si at 2.20–2.64 Å
b) P1, 1136.7 Å³ per formula unit, energy above the lowest 0.0 kJ/mol; a = 10.495 Å, b = 11.925 Å, c = 12.060 Å, α = 119.6 °, β = 115.8 °, γ = 90.0 °
   Pr: 8 Se at 2.87–3.59 Å
   Si: 4 to 6 Se at 2.23–2.56 Å
   Se: 0 to 1 Si at 2.23–2.56 Å, 3 to 4 Pr at 2.87–3.59 Å